# Crystal structures (calculated, machine-learned potential, ±0.05 eV per atom)

Zn2H10P2O11
Space group P-1 (No. 2), 50 atoms in the conventional cell
Cell: a = 7.372 Å, b = 7.791 Å, c = 9.413 Å, α = 92.36 °, β = 90.97 °, γ = 90.18 °
Zn ×1 at 0.5000 0.0000 0.5000; neighbours 6 O at 2.01–2.14 Å
Zn ×1 at 0.0000 0.5000 0.0000; neighbours 6 O at 1.99–2.14 Å
Zn ×2 at 0.5146 0.5001 0.2456; neighbours 4 O at 1.94–2.00 Å
P ×2 at 0.2587 0.3725 0.4815; neighbours 1 H at 1.40 Å, 3 O at 1.50–1.54 Å
P ×2 at 0.6213 0.2822 0.0126; neighbours 1 H at 1.40 Å, 3 O at 1.51–1.55 Å
H ×2 at 0.0730 0.3406 0.4614; neighbours 1 P at 1.40 Å
H ×2 at 0.7055 0.1218 0.0117; neighbours 1 P at 1.40 Å
H ×2 at 0.4594 0.1135 0.7708; neighbours 1 O at 0.98 Å
H ×2 at 0.4680 0.9127 0.7583; neighbours 1 O at 0.97 Å
H ×2 at 0.1661 0.8880 0.4028; neighbours 1 O at 0.96 Å
H ×2 at 0.2785 0.7261 0.4367; neighbours 1 O at 0.98 Å
H ×2 at 0.1212 0.5786 0.2619; neighbours 1 O at 0.97 Å
H ×2 at 0.9126 0.6032 0.2559; neighbours 1 O at 0.98 Å
H ×2 at 0.2440 0.2645 0.0946; neighbours 1 O at 0.98 Å
H ×2 at 0.0522 0.2113 0.1476; neighbours 1 O at 0.96 Å
O ×2 at 0.3602 0.2105 0.4477; neighbours 1 P at 1.50 Å, 1 Zn at 2.01 Å
O ×2 at 0.2756 0.4438 0.6346; neighbours 1 P at 1.53 Å, 1 Zn at 1.94 Å
O ×2 at 0.3039 0.5119 0.3757; neighbours 1 P at 1.54 Å, 1 Zn at 1.99 Å
O ×2 at 0.7547 0.4228 0.0547; neighbours 1 P at 1.51 Å, 1 Zn at 1.99 Å
O ×2 at 0.5372 0.2960 0.8649; neighbours 1 P at 1.52 Å, 1 Zn at 1.97 Å
O ×2 at 0.4795 0.2805 0.1316; neighbours 1 P at 1.55 Å, 1 Zn at 2.00 Å
O ×2 at 0.4197 0.0130 0.7127; neighbours 2 H at 0.97 Å, 1 Zn at 2.10 Å
O ×2 at 0.2601 0.8469 0.4648; neighbours 2 H at 0.96 Å, 1 Zn at 2.14 Å
O ×2 at 0.0236 0.6253 0.2043; neighbours 2 H at 0.97 Å, 1 Zn at 2.12 Å
O ×2 at 0.1140 0.2664 0.0725; neighbours 2 H at 0.96–0.98 Å, 1 Zn at 2.14 Å
O ×2 at 0.9651 0.0377 0.2982
Volume 270.0 Å³ per formula unit, formation energy -33.09 eV per formula unit

KReO4
Space group I4_1/a (No. 88), 24 atoms in the conventional cell, origin choice 2
Cell: a = 5.645 Å, c = 12.457 Å
K ×4 at 0.5000 0.2500 0.3750; neighbours 8 O at 2.75–2.82 Å
Re ×4 at 0.0000 0.2500 0.6250; neighbours 4 O at 1.73 Å
O ×16 at 0.3754 0.0307 0.7959; neighbours 1 Re at 1.73 Å, 2 K at 2.75–2.82 Å
Volume 99.2 Å³ per formula unit, formation energy -11.61 eV per formula unit
Same arrangement of atoms: KTcO4, BaWO4, TlIO4, ZrSiO4

MgAlBi12O20
Space group P1 (No. 1), 34 atoms in the conventional cell
Cell: a = 8.831 Å, b = 8.858 Å, c = 8.958 Å, α = 110.46 °, β = 107.07 °, γ = 109.66 °
Mg ×1 at 0.8300 0.8294 0.6252; neighbours 3 O at 1.87–1.91 Å
Al ×1 at 0.0007 0.0047 0.0224; neighbours 4 O at 1.76 Å
Bi ×1 at 0.1526 0.3007 0.8059; neighbours 5 O at 2.11–2.92 Å
Bi ×1 at 0.5370 0.3639 0.2242; neighbours 4 O at 2.05–2.43 Å
Bi ×1 at 0.5204 0.7110 0.8364; neighbours 5 O at 2.08–2.75 Å
Bi ×1 at 0.1995 0.8600 0.6646; neighbours 5 O at 2.06–2.76 Å
Bi ×1 at 0.8823 0.7019 0.1965; neighbours 5 O at 2.07–2.67 Å
Bi ×1 at 0.8465 0.4883 0.6941; neighbours 4 O at 2.05–2.55 Å
Bi ×1 at 0.1876 0.4606 0.3231; neighbours 4 O at 2.08–2.57 Å
Bi ×1 at 0.8096 0.1331 0.2976; neighbours 5 O at 2.05–2.75 Å
Bi ×1 at 0.5441 0.8791 0.4470; neighbours 3 O at 2.12–2.59 Å
Bi ×1 at 0.2595 0.8193 0.0873; neighbours 4 O at 2.04–2.88 Å
Bi ×1 at 0.3560 0.1955 0.5080; neighbours 5 O at 2.07–2.87 Å
Bi ×1 at 0.6946 0.1799 0.8893; neighbours 5 O at 2.03–2.74 Å
O ×1 at 0.9959 0.9866 0.2109; neighbours 1 Al at 1.76 Å, 3 Bi at 2.32–2.87 Å
O ×1 at 0.7951 0.8334 0.8241; neighbours 1 Al at 1.77 Å, 1 Mg at 1.89 Å, 1 Bi at 2.35 Å
O ×1 at 0.1735 0.9694 0.9803; neighbours 1 Al at 1.77 Å, 2 Bi at 2.10–2.76 Å
O ×1 at 0.0295 0.2230 0.0532; neighbours 1 Al at 1.77 Å, 3 Bi at 2.17–2.92 Å
O ×1 at 0.8935 0.2599 0.6548; neighbours 3 Bi at 2.12–2.75 Å
O ×1 at 0.6276 0.2391 0.3668; neighbours 3 Bi at 2.12–2.55 Å
O ×1 at 0.4114 0.7578 0.6291; neighbours 4 Bi at 2.08–2.59 Å
O ×1 at 0.4113 0.1213 0.7737; neighbours 3 Bi at 2.06–2.64 Å
O ×1 at 0.1384 0.7868 0.3870; neighbours 2 Bi at 2.07–2.18 Å
O ×1 at 0.6254 0.3822 0.7331; neighbours 3 Bi at 2.05–2.74 Å
O ×1 at 0.3503 0.6044 0.2384; neighbours 3 Bi at 2.08–2.88 Å
O ×1 at 0.6499 0.8783 0.2575; neighbours 2 Bi at 2.05–2.16 Å
O ×1 at 0.7574 0.6203 0.4118; neighbours 1 Mg at 1.87 Å, 2 Bi at 2.05–2.67 Å
O ×1 at 0.2525 0.6540 0.8561; neighbours 3 Bi at 2.04–2.78 Å
O ×1 at 0.2490 0.3482 0.6261; neighbours 3 Bi at 2.07–2.75 Å
O ×1 at 0.7755 0.3888 0.1356; neighbours 3 Bi at 2.03–2.43 Å
O ×1 at 0.0369 0.0129 0.6435; neighbours 1 Mg at 1.91 Å, 2 Bi at 2.11–2.29 Å
O ×1 at 0.3917 0.3822 0.3962; neighbours 3 Bi at 2.15–2.27 Å
O ×1 at 0.6198 0.0073 0.0114; neighbours 3 Bi at 2.20 Å
O ×1 at 0.9882 0.6167 0.9961; neighbours 3 Bi at 2.14–2.28 Å
Volume 547.0 Å³ per formula unit, formation energy -46.08 eV per formula unit

# Crystal structures (±5 kJ/mol per atom)

### Mg3Mo2Ge3O12
Space group Ia-3d (No. 230), 160 atoms in the conventional cell
Cell: a = 12.085 Å
Mg ×24 at 0.6250 0.0000 0.2500
Ge ×24 at 0.7500 0.1250 0.0000
Mo ×16 at 0.2500 0.2500 0.2500
O ×96 at 0.5911 0.1897 0.2205
Volume 220.6 Å³ per formula unit, formation energy -4190 kJ/mol

### Zn2TiO4
Space group C2 (No. 5), 56 atoms in the conventional cell
Cell: a = 7.995 Å, b = 7.945 Å, c = 12.793 Å, β = 90.47 °
Ti ×4 at 0.7516 0.7021 0.8754
Ti ×4 at 0.8317 0.2817 0.6237
Zn ×4 at 0.7246 0.6862 0.6324
Zn ×4 at 0.8459 0.8083 0.1206
Zn ×4 at 0.9138 0.5269 0.2533
Zn ×2 at 0.0000 0.6305 0.5000
Zn ×2 at 0.0000 0.4504 0.0000
O ×4 at 0.7955 0.3199 0.0047
O ×4 at 0.2115 0.7334 0.7399
O ×4 at 0.9768 0.6161 0.8819
O ×4 at 0.6103 0.5414 0.8618
O ×4 at 0.7981 0.7581 0.4941
O ×4 at 0.9938 0.1419 0.6180
O ×4 at 0.9175 0.5096 0.6322
O ×4 at 0.2266 0.3307 0.7574
Volume 101.6 Å³ per formula unit, formation energy -1530 kJ/mol

### C4N8TeS4Cl2O8
Space group P-1 (No. 2), 54 atoms in the conventional cell
Cell: a = 6.640 Å, b = 11.523 Å, c = 13.751 Å, α = 82.78 °, β = 78.36 °, γ = 88.93 °
Te ×2 at 0.8469 0.7868 0.3531
C ×2 at 0.0870 0.0824 0.2972
C ×2 at 0.4457 0.5191 0.3194
C ×2 at 0.2720 0.7897 0.1697
C ×2 at 0.9342 0.1002 0.0741
S ×2 at 0.4552 0.0316 0.3032
S ×2 at 0.0959 0.4596 0.2939
S ×2 at 0.8948 0.7407 0.1949
S ×2 at 0.3072 0.1507 0.0382
N ×2 at 0.9109 0.0747 0.3288
N ×2 at 0.2851 0.0920 0.2539
N ×2 at 0.6139 0.4995 0.3281
N ×2 at 0.2571 0.5475 0.3060
N ×2 at 0.4044 0.8293 0.2002
N ×2 at 0.1264 0.7479 0.1311
N ×2 at 0.0769 0.1838 0.0577
N ×2 at 0.7981 0.0338 0.0891
Cl ×2 at 0.3123 0.7455 0.5561
Cl ×2 at 0.7042 0.4036 0.1105
O ×2 at 0.2898 0.6590 0.4887
O ×2 at 0.8541 0.6629 0.6969
O ×2 at 0.5218 0.7634 0.5729
O ×2 at 0.3890 0.9694 0.4018
O ×2 at 0.5179 0.4710 0.1129
O ×2 at 0.8830 0.4742 0.1091
O ×2 at 0.4330 0.2540 0.0211
O ×2 at 0.6826 0.3006 0.1837
Volume 511.2 Å³ per formula unit, formation energy 861 kJ/mol

### LiSc2Pd
Space group Fm-3m (No. 225), 16 atoms in the conventional cell
Cell: a = 6.628 Å
Li ×4 at 0.5000 0.0000 0.0000
Sc ×8 at 0.7500 0.2500 0.7500
Pd ×4 at 0.0000 0.0000 0.0000
Volume 72.8 Å³ per formula unit, formation energy -165 kJ/mol